# Mixtures of solids and their lowest-energy products at 0 K (calculated)

MgSe + Hf: no products of lower energy found
3 GeTe + 2 Bi → 3 Ge + Bi2Te3   -0.47 ± 0.3 eV
GaI3 + LaI3: no products of lower energy found
Na2Te + Tl2Te: no products of lower energy found
TmN + Mn3N2: no products of lower energy found
3 PtO2 + 4 Y → 3 Pt + 2 Y2O3   -34.73 ± 0.3 eV

CdSe + In2Se3 ⟶ CdIn2Se4   -0.22 ± 0.2 eV
ErI3 + CrI3: no products of lower energy found
Al2O3 + Eu2O3 ⟶ 2 EuAlO3   -0.62 ± 0.17 eV